Relaxed crystal structures (calculated, from a machine-learned potential, ±0.05 eV/atom)

EuYSi4N7
Space group P6_3mc (No. 186), 26 atoms in the conventional cell
Cell: a = 5.995 Å, c = 9.769 Å
Eu ×2 at 0.6667 0.3333 0.5830; neighbours 12 N at 2.91–3.09 Å
Y ×2 at 0.6667 0.3333 0.9522; neighbours 6 N at 2.29 Å
Si ×6 at 0.3471 0.1735 0.2616; neighbours 4 N at 1.70–1.95 Å
Si ×2 at 0.0000 0.0000 0.5282; neighbours 4 N at 1.69–1.86 Å
N ×2 at 0.0000 0.0000 0.3374; neighbours 4 Si at 1.86–1.95 Å
N ×6 at 0.6941 0.8471 0.5885; neighbours 2 Si at 1.69 Å, 1 Y at 2.30 Å, 2 Eu at 3.00 Å
N ×6 at 0.5113 0.0226 0.3135; neighbours 2 Si at 1.71 Å, 1 Y at 2.29 Å, 2 Eu at 2.91–3.09 Å
Volume 152.0 Å³ per formula unit, formation energy -1.431 eV/atom
Same arrangement of atoms: BaCo4HoO7, SrYSi4N7, NaBe4SbO7, BaYSi4N7

NaEu3
Space group I4/mmm (No. 139), 8 atoms in the conventional cell
Cell: a = 5.620 Å, c = 11.812 Å
Na ×2 at 0.5000 0.5000 0.5000; neighbours 12 Eu at 3.97–4.08 Å
Eu ×4 at 0.0000 0.5000 0.2500; neighbours 8 Eu at 3.97–4.08 Å, 4 Na at 4.08 Å
Eu ×2 at 0.5000 0.5000 0.0000; neighbours 4 Na at 3.97 Å, 8 Eu at 4.08 Å
Volume 186.5 Å³ per formula unit, formation energy 0.067 eV/atom
Same arrangement of atoms: Cu3Ga, Ac3Tm, Ag3Au, La3Sm

NaEuNb2O6
Space group Fm-3m (No. 225), 40 atoms in the conventional cell
Cell: a = 7.950 Å
Na ×4 at 0.5000 0.0000 0.0000; neighbours 12 O at 2.81 Å
Eu ×4 at 0.0000 0.0000 0.0000; neighbours 12 O at 2.81 Å
Nb ×8 at 0.7500 0.2500 0.2500; neighbours 6 O at 1.99 Å
O ×24 at 0.7500 0.7500 0.0000; neighbours 2 Nb at 1.99 Å, 2 Eu at 2.81 Å, 2 Na at 2.81 Å
Volume 125.6 Å³ per formula unit, formation energy -2.923 eV/atom
Same arrangement of atoms: KPrNb2O6, KInNb2O6, BaSrSn2O6, NaLaSn2O6

NaEuNbWO6
Space group F-43m (No. 216), 40 atoms in the conventional cell
Cell: a = 7.894 Å
Na ×4 at 0.5000 0.0000 0.0000; neighbours 12 O at 2.79 Å
Eu ×4 at 0.0000 0.0000 0.0000; neighbours 12 O at 2.79 Å
Nb ×4 at 0.2500 0.2500 0.7500; neighbours 6 O at 1.99 Å
W ×4 at 0.7500 0.2500 0.7500; neighbours 6 O at 1.95 Å
O ×24 at 0.5027 0.2500 0.7500; neighbours 1 W at 1.95 Å, 1 Nb at 1.99 Å, 2 Eu at 2.79 Å, 2 Na at 2.79 Å
Volume 123.0 Å³ per formula unit, formation energy -2.678 eV/atom
Same arrangement of atoms: BaCaHfWO6, SrNiLaTaO6, CaPrFeHfO6, SrEuHfSbO6

Relaxed crystal structure (±0.7 kcal/mol per atom)

### NaNdEuWO6
Space group F-43m (No. 216), 40 atoms in the conventional cell
Cell: a = 8.364 Å
Na ×4 at 0.7500 0.2500 0.2500; neighbours 12 O at 2.96 Å
Nd ×4 at 0.5000 0.5000 0.0000; neighbours 6 O at 2.27 Å
Eu ×4 at 0.7500 0.2500 0.7500; neighbours 12 O at 2.96 Å
W ×4 at 0.5000 0.5000 0.5000; neighbours 6 O at 1.91 Å
O ×24 at 0.7716 0.0000 0.5000; neighbours 1 W at 1.91 Å, 1 Nd at 2.27 Å, 2 Eu at 2.96 Å, 2 Na at 2.96 Å
Volume 146.3 Å³ per formula unit, formation energy -643 kcal/mol
Same arrangement of atoms: BaInSnNbO6, KCaGdFeO6, KYSnWO6, KBiHfNbO6